Crystal structures of SrCoGdO4 (calculated, machine-learned potential, ±5 kJ/mol)

a) Cmcm, 83.2 Å³ per formula unit, energy above the lowest 20.8 kJ/mol
   Sr: 9 O at 2.36–2.65 Å
   Gd: 9 O at 2.30–2.69 Å
   Co: 6 O at 1.87–2.06 Å
   O: 1 Co at 2.06 Å, 3 Gd at 2.30–2.69 Å, 2 Sr at 2.65 Å
   O: 1 Co at 1.89 Å, 3 Sr at 2.36–2.65 Å, 2 Gd at 2.65 Å
   O: 2 Co at 1.87 Å, 2 Gd at 2.45 Å, 2 Sr at 2.55 Å

b) I4mm, 83.2 Å³ per formula unit, energy above the lowest 0.0 kJ/mol
   Sr: 9 O at 2.38–2.66 Å
   Gd: 9 O at 2.29–2.65 Å
   Co: 6 O at 1.87–1.99 Å
   O: 1 Co at 1.96 Å, 1 Sr at 2.38 Å, 4 Gd at 2.65 Å
   O: 1 Co at 1.99 Å, 1 Gd at 2.29 Å, 4 Sr at 2.66 Å
   O: 2 Co at 1.87 Å, 2 Gd at 2.39 Å, 2 Sr at 2.62 Å